# Relaxed crystal structure (calculated, from a machine-learned potential, ±0.7 kcal/mol per atom)

Sr2YReO6
Space group Fm-3m (No. 225), 40 atoms in the conventional cell
Cell: a = 8.235 Å
Sr ×8 at 0.2500 0.7500 0.2500
Y ×4 at 0.0000 0.0000 0.0000
Re ×4 at 0.5000 0.0000 0.0000
O ×24 at 0.0000 0.2639 0.0000
Volume 139.6 Å³ per formula unit, formation energy -664 kcal/mol
Same arrangement of atoms: Sr2CaWO6, K2AlInI6, K2AgBiI6, K2LiTaCl6

* * *

# Y7ReO14 polymorphs (±14 kJ/mol)

a) R-3m, 298.9 Å³ per formula unit, relative energy 119.8 kJ/mol; a = 7.420 Å, c = 18.809 Å
   Y: 6 to 8 O at 2.21–2.67 Å
   Re: 6 O at 1.85 Å
   O: 3 to 4 Y at 2.21–2.67 Å, 0 to 1 Re at 1.85 Å

b) Pnnm, 295.6 Å³ per formula unit, relative energy 0.0 kJ/mol; a = 7.519 Å, b = 10.536 Å, c = 7.463 Å
   Y: 6 to 8 O at 2.21–2.71 Å
   Re: 6 O at 1.84–1.89 Å
   O: 3 to 4 Y at 2.21–2.71 Å, 0 to 1 Re at 1.84–1.89 Å

* * *

# Zr2ReCu polymorphs (±3 kJ/mol)

A) Fm-3m, 69.9 Å³ per formula unit, energy above the lowest 0.0 kJ/mol; a = 6.539 Å
   Zr (0.250, 0.750, 0.750): 4 Cu at 2.83 Å, 4 Re at 2.83 Å, 6 Zr at 3.27 Å
   Cu (0.000, 0.500, 0.000): 8 Zr at 2.83 Å, 6 Re at 3.27 Å
   Re (0.000, 0.000, 0.000): 8 Zr at 2.83 Å, 6 Cu at 3.27 Å
B) Cm, 70.3 Å³ per formula unit, energy above the lowest 83.7 kJ/mol; a = 6.469 Å, b = 7.826 Å, c = 2.873 Å, β = 104.8 °
   Zr (0.625, 0.203, 0.236): 4 Cu at 2.73–3.31 Å, 4 Re at 2.74–3.22 Å, 9 Zr at 2.87–4.29 Å
   Cu (0.938, 0.000, 0.843): 2 Re at 2.58–2.96 Å, 8 Zr at 2.73–3.31 Å, 2 Cu at 2.87 Å
   Re (0.313, 0.000, 0.686): 2 Cu at 2.58–2.96 Å, 8 Zr at 2.74–3.22 Å, 2 Re at 2.87 Å

* * *

# Relaxed crystal structures (±1.2 kcal/mol per atom)

ZrRe2
Space group P6_3/mmc (No. 194), 12 atoms in the conventional cell
Cell: a = 5.264 Å, c = 8.610 Å
Zr ×4; neighbours 12 Re at 3.07–3.09 Å, 4 Zr at 3.22 Å
Re ×6; neighbours 6 Re at 2.56–2.71 Å, 6 Zr at 3.07–3.09 Å
Re ×2; neighbours 6 Re at 2.66 Å, 6 Zr at 3.09 Å
Volume 51.6 Å³ per formula unit, formation energy -26 kcal/mol

Zr21Re25
Space group R-3c (No. 167), 276 atoms in the conventional cell
Cell: a = 25.755 Å, c = 8.716 Å
Zr ×36; neighbours 12 Re at 3.04–3.15 Å, 4 Zr at 3.08–3.24 Å
Zr ×18; neighbours 4 Re at 2.90–2.96 Å, 10 Zr at 3.12–4.11 Å
Zr ×36; neighbours 7 Re at 2.93–3.06 Å, 7 Zr at 3.08–3.54 Å
Zr ×36; neighbours 7 Zr at 2.94–4.11 Å, 8 Re at 2.94–3.23 Å
Re ×36; neighbours 5 Re at 2.62–2.65 Å, 7 Zr at 2.90–3.23 Å
Re ×36; neighbours 5 Re at 2.65–2.70 Å, 7 Zr at 2.98–3.10 Å
Re ×36; neighbours 5 Re at 2.60–2.65 Å, 7 Zr at 3.02–3.15 Å
Re ×18; neighbours 4 Re at 2.65–2.70 Å, 8 Zr at 2.94–3.05 Å
Re ×18; neighbours 6 Re at 2.60–2.71 Å, 6 Zr at 3.05–3.08 Å
Re ×6; neighbours 6 Re at 2.68 Å, 6 Zr at 3.04 Å
Volume 834.5 Å³ per formula unit, formation energy -360 kcal/mol

Rh
Space group P6_3/mmc (No. 194), 4 atoms in the conventional cell
Cell: a = 2.682 Å, c = 8.745 Å
Rh ×2; neighbours 12 Rh at 2.68 Å
Rh ×2; neighbours 12 Rh at 2.68 Å
Volume 13.6 Å³ per formula unit, formation energy 0 kcal/mol

Rh
Space group P6_3/mmc (No. 194), 2 atoms in the conventional cell
Cell: a = 2.689 Å, c = 4.356 Å
Rh ×2; neighbours 12 Rh at 2.67 Å
Volume 13.6 Å³ per formula unit, formation energy 1 kcal/mol

Rh
Space group Pm-3m (No. 221), 1 atoms in the conventional cell
Cell: a = 2.507 Å
Rh ×1; neighbours 18 Rh at 2.51–3.55 Å
Volume 15.8 Å³ per formula unit, formation energy 21 kcal/mol

Rh
Space group Fm-3m (No. 225), 4 atoms in the conventional cell
Cell: a = 3.788 Å
Rh ×4; neighbours 12 Rh at 2.68 Å
Volume 13.6 Å³ per formula unit, formation energy 0 kcal/mol

RuRh3
Space group P6_3/mmc (No. 194), 8 atoms in the conventional cell
Cell: a = 5.390 Å, c = 4.319 Å
Ru ×2; neighbours 12 Rh at 2.66–2.69 Å
Rh ×6; neighbours 4 Ru at 2.66–2.69 Å, 8 Rh at 2.67–2.70 Å
Volume 54.3 Å³ per formula unit, formation energy 4 kcal/mol

RhRuS4
Space group P2_1/c (No. 14), 12 atoms in the conventional cell
Cell: a = 5.607 Å, b = 5.643 Å, c = 5.646 Å, β = 90.44 °
Ru ×2; neighbours 6 S at 2.33–2.35 Å
Rh ×2; neighbours 6 S at 2.37 Å
S ×4; neighbours 1 S at 2.21 Å, 2 Ru at 2.35 Å, 1 Rh at 2.37 Å
S ×4; neighbours 1 S at 2.16 Å, 1 Ru at 2.33 Å, 2 Rh at 2.38 Å
Volume 89.3 Å³ per formula unit, formation energy -77 kcal/mol

* * *

# Isostructural RhL3, L = P, As and Sb, Im-3 (No. 204)

RhP3: a 7.977 Å; volume per formula unit 63.5 Å³; shortest distance from L 2.23 Å; formation energy -59 kcal/mol. RhAs3: a 8.433 Å; volume per formula unit 75.0 Å³; shortest distance from L 2.43 Å; formation energy -46 kcal/mol. RhSb3: a 9.215 Å; volume per formula unit 97.8 Å³; shortest distance from L 2.60 Å; formation energy -42 kcal/mol.

* * *

# Isostructural Rh2G3, G = O, S and Se, Pbcn (No. 60) (±0.7 kcal/mol per atom)

Rh2O3: a 7.211 Å; b 5.152 Å; c 5.354 Å; volume per formula unit 49.7 Å³; formation energy from the elements -99 kcal/mol. Rh2S3: a 8.437 Å; b 5.967 Å; c 6.108 Å; volume per formula unit 76.9 Å³; formation energy from the elements -67 kcal/mol. Rh2Se3: a 8.865 Å; b 6.277 Å; c 6.391 Å; volume per formula unit 88.9 Å³; formation energy from the elements -58 kcal/mol.